Crystal structure (calculated, ±0.03 eV/atom)

MgFeO3
Space group P-1 (No. 2), 20 atoms in the conventional cell
Cell: a = 5.251 Å, b = 5.678 Å, c = 6.982 Å, α = 81.34 °, β = 86.14 °, γ = 85.50 °
Mg ×2 at 0.2669 0.6772 0.7602; neighbours 6 O at 1.99–2.37 Å
Mg ×2 at 0.7574 0.8690 0.5680; neighbours 6 O at 1.99–2.18 Å
Fe ×2 at 0.2618 0.1010 0.9195; neighbours 6 O at 1.76–2.26 Å
Fe ×2 at 0.2238 0.7201 0.2591; neighbours 6 O at 1.72–2.47 Å
O ×2 at 0.3952 0.7823 0.0095; neighbours 3 Fe at 1.90–2.08 Å, 1 Mg at 2.09 Å
O ×2 at 0.9144 0.9407 0.8334; neighbours 3 Fe at 1.89–2.26 Å, 2 Mg at 2.18–2.37 Å
O ×2 at 0.0961 0.3743 0.8367; neighbours 2 Fe at 1.76–1.99 Å, 1 Mg at 1.99 Å
O ×2 at 0.6225 0.5575 0.6831; neighbours 1 Fe at 1.72 Å, 2 Mg at 1.99 Å
O ×2 at 0.5835 0.9537 0.3138; neighbours 2 Fe at 1.83–2.47 Å, 3 Mg at 2.03–2.27 Å
O ×2 at 0.1239 0.7757 0.4981; neighbours 1 Fe at 1.78 Å, 3 Mg at 2.00–2.13 Å
Volume 51.2 Å³ per formula unit, formation energy -1.980 eV/atom